# Crystal structures (calculated, from a machine-learned potential, ±0.07 eV per atom)

### Np5Ge3
Space group I4/mcm (No. 140), 32 atoms in the conventional cell
Cell: a = 11.520 Å, c = 5.460 Å
Np ×4 at 0.5000 0.0000 0.2500; neighbours 10 Np at 2.73–3.63 Å, 4 Ge at 2.95 Å
Np ×16 at 0.2208 0.9149 0.5000; neighbours 6 Ge at 3.01–3.17 Å, 11 Np at 3.16–4.73 Å
Ge ×4 at 0.5000 0.5000 0.7500; neighbours 2 Ge at 2.73 Å, 8 Np at 3.05 Å
Ge ×8 at 0.6606 0.8394 0.5000; neighbours 10 Np at 2.95–3.17 Å
Volume 181.2 Å³ per formula unit, formation energy -3.29 eV per formula unit
Same arrangement of atoms: Pr5Ga3, Ce5Ga3

### MgY2Bi2O7
Space group Cm (No. 8), 24 atoms in the conventional cell
Cell: a = 6.994 Å, b = 9.601 Å, c = 6.558 Å, β = 94.90 °
Y ×4 at 0.9983 0.6786 0.0038; neighbours 6 O at 2.19–2.43 Å
Mg ×2 at 0.3621 0.5000 0.1195; neighbours 4 O at 1.94–2.09 Å
Bi ×2 at 0.2335 0.5000 0.6418; neighbours 4 O at 2.12–2.39 Å
Bi ×2 at 0.7612 0.5000 0.3711; neighbours 5 O at 2.05–2.92 Å
O ×4 at 0.3133 0.3573 0.8809; neighbours 1 Mg at 2.09 Å, 1 Bi at 2.12 Å, 2 Y at 2.26–2.43 Å
O ×2 at 0.0919 0.5000 0.1957; neighbours 1 Mg at 2.00 Å, 2 Y at 2.19 Å, 1 Bi at 2.67 Å
O ×2 at 0.4718 0.5000 0.4017; neighbours 1 Mg at 1.94 Å, 2 Bi at 2.05–2.39 Å
O ×2 at 0.9566 0.5000 0.7831; neighbours 2 Bi at 2.22–2.92 Å, 2 Y at 2.25 Å
O ×4 at 0.7132 0.6599 0.1506; neighbours 1 Bi at 2.12 Å, 2 Y at 2.29–2.31 Å
Volume 219.4 Å³ per formula unit, formation energy -29.43 eV per formula unit

### RbCaSb
Space group P4/nmm (No. 129), 6 atoms in the conventional cell, origin choice 2
Cell: a = 5.319 Å, c = 8.441 Å
Rb ×2 at 0.7500 0.7500 0.6350; neighbours 5 Sb at 3.68–4.01 Å, 4 Ca at 4.07 Å, 8 Rb at 4.40–5.32 Å
Ca ×2 at 0.7500 0.2500 0.0000; neighbours 4 Sb at 3.15 Å, 4 Ca at 3.76 Å, 4 Rb at 4.07 Å
Sb ×2 at 0.2500 0.2500 0.8008; neighbours 4 Ca at 3.15 Å, 5 Rb at 3.68–4.01 Å
Volume 119.4 Å³ per formula unit, formation energy -2.80 eV per formula unit

### PdPb2Br6
Space group P2_1/c (No. 14), 18 atoms in the conventional cell
Cell: a = 9.347 Å, b = 6.546 Å, c = 8.414 Å, β = 90.26 °
Pd ×2 at 0.5000 0.5000 0.5000; neighbours 6 Br at 2.43–3.23 Å
Pb ×4 at 0.2226 0.0404 0.3877; neighbours 8 Br at 2.93–3.46 Å
Br ×4 at 0.0602 0.3590 0.1739; neighbours 3 Pb at 2.93–3.14 Å
Br ×4 at 0.4471 0.3074 0.1512; neighbours 2 Pd at 2.43–3.23 Å, 3 Pb at 3.21–3.46 Å
Br ×4 at 0.2533 0.6151 0.5294; neighbours 1 Pd at 2.44 Å, 2 Pb at 3.04–3.20 Å
Volume 257.4 Å³ per formula unit, formation energy -6.65 eV per formula unit